Polymorphs of SnWO4 (calculated, ±4 kJ/mol)

A) Pnna, 81.0 Å³ per formula unit, relative energy 0.0 kJ/mol
   Sn: 6 O at 2.17–2.81 Å
   W: 6 O at 1.79–2.14 Å
   O: 1 W at 1.89 Å, 2 Sn at 2.17–2.37 Å
   O: 2 W at 1.79–2.14 Å, 1 Sn at 2.81 Å

B) P2_13, 96.0 Å³ per formula unit, relative energy 28.1 kJ/mol
   Sn: 6 O at 2.18–2.80 Å
   W: 4 O at 1.76–1.78 Å
   O: 1 W at 1.78 Å, 1 Sn at 2.18 Å
   O: 1 W at 1.76 Å, 3 Sn at 2.80 Å